Relaxed crystal structures (calculated, ±0.7 kcal/mol per atom)

MgFe2Sb4O12
Space group P2 (No. 3), 19 atoms in the conventional cell
Cell: a = 4.713 Å, b = 10.359 Å, c = 4.746 Å, β = 92.56 °
Mg ×1 at 0.5000 0.5754 0.5000; neighbours 4 O at 1.98–2.03 Å
Fe ×1 at 0.5000 0.0176 0.0000; neighbours 6 O at 2.04–2.16 Å
Fe ×1 at 0.0000 0.4330 0.5000; neighbours 4 O at 1.95–2.00 Å
Sb ×1 at 0.5000 0.3159 0.0000; neighbours 6 O at 1.98–2.03 Å
Sb ×1 at 0.0000 0.8542 0.5000; neighbours 6 O at 1.97–2.02 Å
Sb ×1 at 0.0000 0.1548 0.5000; neighbours 6 O at 1.97–2.03 Å
Sb ×1 at 0.5000 0.7231 0.0000; neighbours 4 O at 1.95–2.14 Å
O ×2 at 0.1935 0.0063 0.3239; neighbours 2 Sb at 1.99–2.02 Å, 1 Fe at 2.16 Å
O ×2 at 0.3238 0.4553 0.7656; neighbours 1 Fe at 1.95 Å, 1 Mg at 1.98 Å, 1 Sb at 1.98 Å
O ×2 at 0.1920 0.2955 0.2809; neighbours 1 Fe at 2.00 Å, 2 Sb at 2.03 Å
O ×2 at 0.2742 0.8619 0.8273; neighbours 2 Sb at 1.95–1.98 Å, 1 Fe at 2.08 Å
O ×2 at 0.6925 0.1688 0.2050; neighbours 2 Sb at 1.97–2.00 Å, 1 Fe at 2.04 Å
O ×2 at 0.2269 0.7133 0.3476; neighbours 2 Sb at 1.97–2.14 Å, 1 Mg at 2.03 Å
Volume 231.5 Å³ per formula unit, formation energy -709 kcal/mol

Li3Mn4P8O28
Space group P1 (No. 1), 86 atoms in the conventional cell
Cell: a = 9.497 Å, b = 9.626 Å, c = 10.951 Å, α = 89.68 °, β = 77.33 °, γ = 89.23 °
Li: neighbours 4 to 5 O at 1.77–2.31 Å
Mn: neighbours 5 to 6 O at 1.85–2.44 Å
P: neighbours 4 O at 1.46–1.62 Å
O: neighbours 1 to 2 P at 1.46–1.62 Å, 0 to 2 Li at 1.77–2.31 Å, 0 to 2 Mn at 1.85–2.44 Å
Volume 488.3 Å³ per formula unit, formation energy -2299 kcal/mol

Li3MnVP3O12
Space group P1 (No. 1), 40 atoms in the conventional cell
Cell: a = 8.191 Å, b = 8.233 Å, c = 9.083 Å, α = 63.51 °, β = 63.94 °, γ = 60.45 °
Li ×1 at 0.0708 0.3305 0.8509; neighbours 4 O at 1.86–2.22 Å
Li ×1 at 0.4389 0.7463 0.6335; neighbours 4 O at 1.93–2.14 Å
Li ×1 at 0.5392 0.2699 0.4027; neighbours 4 O at 1.88–2.19 Å
Li ×1 at 0.2584 0.9252 0.1363; neighbours 4 O at 1.87–2.38 Å
Li ×1 at 0.7046 0.2516 0.0842; neighbours 4 O at 1.91–2.17 Å
Li ×1 at 0.9506 0.7060 0.1057; neighbours 4 O at 1.86–2.20 Å
Mn ×1 at 0.8567 0.8500 0.4368; neighbours 6 O at 2.03–2.28 Å
Mn ×1 at 0.1384 0.1441 0.5652; neighbours 6 O at 2.06–2.23 Å
V ×1 at 0.3470 0.3400 0.9672; neighbours 6 O at 1.81–2.08 Å
V ×1 at 0.6637 0.6619 0.0294; neighbours 6 O at 1.86–2.00 Å
P ×1 at 0.7337 0.4642 0.7534; neighbours 4 O at 1.49–1.59 Å
P ×1 at 0.0486 0.7355 0.7561; neighbours 4 O at 1.49–1.58 Å
P ×1 at 0.4600 0.0471 0.7599; neighbours 4 O at 1.50–1.57 Å
P ×1 at 0.5443 0.9506 0.2464; neighbours 4 O at 1.51–1.56 Å
P ×1 at 0.9468 0.2653 0.2406; neighbours 4 O at 1.48–1.57 Å
P ×1 at 0.2706 0.5314 0.2426; neighbours 4 O at 1.51–1.57 Å
O ×1 at 0.7896 0.4786 0.8925; neighbours 1 P at 1.59 Å, 2 Li at 1.95–2.08 Å, 1 V at 1.97 Å
O ×1 at 0.8724 0.2667 0.7336; neighbours 1 P at 1.49 Å, 1 Mn at 2.09 Å
O ×1 at 0.5165 0.4790 0.8308; neighbours 1 P at 1.56 Å, 1 V at 1.89 Å, 1 Li at 2.14 Å
O ×1 at 0.1653 0.5133 0.8324; neighbours 1 P at 1.57 Å, 1 V at 1.92 Å, 1 Li at 1.92 Å
O ×1 at 0.8519 0.7851 0.9026; neighbours 1 P at 1.58 Å, 1 V at 1.92 Å, 1 Li at 2.05 Å
O ×1 at 0.5011 0.8361 0.8886; neighbours 1 P at 1.57 Å, 1 V at 1.86 Å, 1 Li at 2.38 Å
O ×1 at 0.7285 0.6386 0.5963; neighbours 1 P at 1.51 Å, 1 Li at 2.00 Å, 1 Mn at 2.11 Å
O ×1 at 0.1589 0.8511 0.7335; neighbours 1 P at 1.51 Å, 1 Li at 1.94 Å, 1 Mn at 2.17 Å
O ×1 at 0.0164 0.7599 0.5972; neighbours 1 P at 1.49 Å, 1 Mn at 2.03 Å
O ×1 at 0.4734 0.1684 0.8432; neighbours 1 P at 1.56 Å, 1 V at 1.81 Å
O ×1 at 0.2521 0.1276 0.7555; neighbours 1 P at 1.50 Å, 1 Li at 1.86 Å, 1 Mn at 2.23 Å
O ×1 at 0.6068 0.0482 0.5875; neighbours 1 P at 1.50 Å, 1 Li at 1.88 Å, 1 Mn at 2.23 Å
O ×1 at 0.4065 0.9536 0.4233; neighbours 1 P at 1.51 Å, 1 Li at 1.93 Å, 1 Mn at 2.20 Å
O ×1 at 0.7569 0.8633 0.2440; neighbours 1 P at 1.52 Å, 1 Li at 1.86 Å, 1 Mn at 2.18 Å
O ×1 at 0.5078 0.8361 0.1739; neighbours 1 P at 1.55 Å, 1 Li at 1.93 Å, 1 V at 1.95 Å
O ×1 at 0.9789 0.2272 0.4029; neighbours 1 P at 1.48 Å, 1 Mn at 2.06 Å
O ×1 at 0.8257 0.1591 0.2592; neighbours 1 P at 1.53 Å, 2 Li at 1.91–2.07 Å, 1 Mn at 2.28 Å
O ×1 at 0.2585 0.3749 0.4130; neighbours 1 P at 1.51 Å, 1 Li at 1.99 Å, 1 Mn at 2.19 Å
O ×1 at 0.5081 0.1637 0.1235; neighbours 1 P at 1.56 Å, 1 Li at 1.91 Å, 1 V at 1.95 Å
O ×1 at 0.1418 0.2078 0.0979; neighbours 1 P at 1.56 Å, 2 Li at 1.96–2.22 Å, 1 V at 2.08 Å
O ×1 at 0.8296 0.4892 0.1687; neighbours 1 P at 1.57 Å, 1 V at 1.86 Å, 1 Li at 2.20 Å
O ×1 at 0.4901 0.5073 0.1674; neighbours 1 P at 1.56 Å, 1 V at 2.00 Å, 2 Li at 2.17–2.19 Å
O ×1 at 0.1403 0.7395 0.2485; neighbours 1 P at 1.52 Å, 1 Li at 1.87 Å, 1 Mn at 2.23 Å
O ×1 at 0.2094 0.4999 0.1183; neighbours 1 P at 1.57 Å, 1 V at 1.92 Å, 1 Li at 1.97 Å
Volume 228.8 Å³ per formula unit, formation energy -1172 kcal/mol

GdVO3
Space group P2_1/c (No. 14), 20 atoms in the conventional cell
Cell: a = 7.560 Å, b = 5.312 Å, c = 5.635 Å, β = 90.10 °
Gd ×4 at 0.7501 0.9821 0.4337; neighbours 9 O at 2.28–3.15 Å
V ×2 at 0.5000 0.5000 0.5000; neighbours 6 O at 1.98–2.06 Å
V ×2 at 0.0000 0.0000 0.0000; neighbours 6 O at 1.97–2.05 Å
O ×4 at 0.7502 0.1020 0.0336; neighbours 2 V at 1.97 Å, 3 Gd at 2.28–3.15 Å
O ×4 at 0.5516 0.6977 0.1931; neighbours 2 V at 1.98–2.06 Å, 3 Gd at 2.30–2.65 Å
O ×4 at 0.9469 0.8106 0.7028; neighbours 2 V at 1.99–2.05 Å, 3 Gd at 2.31–2.66 Å
Volume 56.6 Å³ per formula unit, formation energy -377 kcal/mol